# Mixtures of solids and their lowest-energy products at 0 K (computed)

ZrF4 + 4 K → Zr + 4 KF   -353 ± 17 kJ/mol
3 ReO2 + 7 Ni → 6 NiO + Re3Ni   -117 ± 30 kJ/mol
2 ThF4 + AuF3 → AuTh2F11   -38 ± 10 kJ/mol